Crystal structures (calculated, ±0.05 eV/atom)

LiHoW2O8
Space group P2/c (No. 13), 24 atoms in the conventional cell
Cell: a = 4.966 Å, b = 5.781 Å, c = 10.802 Å, β = 113.05 °
Li ×2 at 0.0000 0.2505 0.7500; neighbours 4 O at 2.05–2.07 Å
Ho ×2 at 0.5000 0.6987 0.7500; neighbours 8 O at 2.20–2.88 Å
W ×4 at 0.2662 0.1818 0.5179; neighbours 6 O at 1.77–2.25 Å
O ×4 at 0.7097 0.6244 0.6056; neighbours 1 W at 1.78 Å, 1 Ho at 2.23 Å
O ×4 at 0.2259 0.3725 0.6379; neighbours 1 W at 1.77 Å, 1 Li at 2.07 Å, 1 Ho at 2.36 Å
O ×4 at 0.6447 0.0802 0.6152; neighbours 2 W at 1.85–2.25 Å, 1 Li at 2.05 Å, 1 Ho at 2.88 Å
O ×4 at 0.1436 0.8903 0.5950; neighbours 2 W at 1.96–2.07 Å, 1 Ho at 2.20 Å
Volume 142.7 Å³ per formula unit, formation energy -2.709 eV/atom

LiHoPd2
Space group Fm-3m (No. 225), 16 atoms in the conventional cell
Cell: a = 6.541 Å
Li ×4 at 0.0000 0.5000 0.0000; neighbours 8 Pd at 2.83 Å, 6 Ho at 3.27 Å
Ho ×4 at 0.0000 0.0000 0.0000; neighbours 8 Pd at 2.83 Å, 6 Li at 3.27 Å, 12 Ho at 4.63 Å
Pd ×8 at 0.2500 0.7500 0.2500; neighbours 4 Ho at 2.83 Å, 4 Li at 2.83 Å, 6 Pd at 3.27 Å
Volume 70.0 Å³ per formula unit, formation energy -0.679 eV/atom
Same arrangement of atoms: YbTmRh2, HfNi2Zn, CeAg2Tl, SmPd2Bi

LiHo2Pt
Space group Fm-3m (No. 225), 16 atoms in the conventional cell
Cell: a = 6.932 Å
Li ×4 at 0.0000 0.0000 0.5000; neighbours 8 Ho at 3.00 Å
Ho ×8 at 0.7500 0.7500 0.2500; neighbours 4 Li at 3.00 Å, 4 Pt at 3.00 Å, 6 Ho at 3.47 Å
Pt ×4 at 0.5000 0.0000 0.5000; neighbours 8 Ho at 3.00 Å
Volume 83.3 Å³ per formula unit, formation energy -0.668 eV/atom
Same arrangement of atoms: Eu2HgBi, Sr2CdSn, Ca2ZnTl, Yb2HgTl

LiHoS2
Space group P4/mmm (No. 123), 4 atoms in the conventional cell
Cell: a = 3.876 Å, c = 5.247 Å
Li ×1 at 0.5000 0.5000 0.0000; neighbours 6 S at 2.62–2.74 Å
Ho ×1 at 0.0000 0.0000 0.5000; neighbours 6 S at 2.62–2.74 Å
S ×1 at 0.5000 0.5000 0.5000; neighbours 2 Li at 2.62 Å, 4 Ho at 2.74 Å
S ×1 at 0.0000 0.0000 0.0000; neighbours 2 Ho at 2.62 Å, 4 Li at 2.74 Å
Volume 78.8 Å³ per formula unit, formation energy -2.053 eV/atom
Same arrangement of atoms: MgTaN2, LiCoO2, LiYSe2, BaSrO2

LiHoS2
Space group R-3m (No. 166), 12 atoms in the conventional cell
Cell: a = 3.873 Å, c = 18.284 Å
Li ×3 at 0.0000 0.0000 0.5000; neighbours 6 S at 2.70 Å
Ho ×3 at 0.3333 0.6667 0.6667; neighbours 6 S at 2.71 Å
S ×6 at 0.3333 0.6667 0.4168; neighbours 3 Li at 2.70 Å, 3 Ho at 2.71 Å
Volume 79.2 Å³ per formula unit, formation energy -2.127 eV/atom
Same arrangement of atoms: NaTbSe2, Na2BrCl, CaMnS2, MnHfN2

LiHoSe2
Space group R-3m (No. 166), 12 atoms in the conventional cell
Cell: a = 4.034 Å, c = 19.165 Å
Li ×3 at 0.3333 0.6667 0.1667; neighbours 6 Se at 2.82 Å
Ho ×3 at 0.0000 0.0000 0.0000; neighbours 6 Se at 2.83 Å
Se ×6 at 0.0000 0.0000 0.2493; neighbours 3 Li at 2.82 Å, 3 Ho at 2.83 Å
Volume 90.0 Å³ per formula unit, formation energy -1.956 eV/atom
Same arrangement of atoms: PbSnSe2, NaCeSe2, NaYS2, LiErS2

LiHoSe2
Space group I4_1/amd (No. 141), 16 atoms in the conventional cell, origin choice 2
Cell: a = 5.616 Å, c = 11.489 Å
Li ×4 at 0.5000 0.7500 0.3750; neighbours 6 Se at 2.81–2.92 Å
Ho ×4 at 0.5000 0.2500 0.1250; neighbours 6 Se at 2.81 Å
Se ×8 at 0.5000 0.7500 0.1205; neighbours 3 Ho at 2.81 Å, 3 Li at 2.81–2.92 Å
Volume 90.6 Å³ per formula unit, formation energy -1.941 eV/atom
Same arrangement of atoms: LiNdS2, YbPrO2, AgErSe2, NaTlO2

LiHoSn2
Space group Cmcm (No. 63), 16 atoms in the conventional cell
Cell: a = 4.334 Å, b = 18.777 Å, c = 4.384 Å
Li ×4 at 0.0000 0.8261 0.2500; neighbours 5 Sn at 2.42–2.61 Å, 4 Ho at 3.32 Å
Ho ×4 at 0.0000 0.6076 0.2500; neighbours 10 Sn at 3.30–3.59 Å, 4 Li at 3.32 Å, 6 Ho at 4.33–4.60 Å
Sn ×4 at 0.0000 0.9550 0.2500; neighbours 1 Li at 2.42 Å, 2 Sn at 2.77 Å, 6 Ho at 3.30–3.59 Å
Sn ×4 at 0.5000 0.7488 0.2500; neighbours 4 Li at 2.60 Å, 4 Sn at 3.08 Å, 4 Ho at 3.42–3.47 Å
Volume 89.2 Å³ per formula unit, formation energy -0.528 eV/atom

* * *

MgHoA, A = Ga, In and Tl, space group P-62m (No. 189) (±1.2 kcal/mol per atom)

| compound | a (Å) | c (Å) | volume per formula unit (Å³) | A–Mg distance (Å) | formation energy (kcal/mol) |
| --- | --- | --- | --- | --- | --- |
| MgHoGa | 7.222 | 4.369 | 65.8 | 2.78 | -38 |
| MgHoIn | 7.457 | 4.592 | 73.7 | 2.88 | -33 |
| MgHoTl | 7.484 | 4.549 | 73.6 | 2.88 | -33 |

* * *

Mg2XHo, X = La, Pr, Nd, Pm and Tm, space group Fm-3m (No. 225) (±0.05 eV per atom)

compound	a (Å)	volume per formula unit (Å³)	X–Mg distance (Å)	formation energy from the elements (eV per formula unit)
Mg2LaHo	7.702	114.2	3.34	−0.45
Mg2PrHo	7.620	110.6	3.30	−0.45
Mg2NdHo	7.601	109.8	3.29	−0.45
Mg2PmHo	7.583	109.0	3.28	−0.45
Mg2TmHo	7.484	104.8	3.24	−0.37

* * *

Polymorphs of MgHo3 (±0.6 kcal/mol)

A) P6_3/mmc, 113.7 Å³ per formula unit, relative energy 2.7 kcal/mol
   Ho: 4 Mg at 3.39–3.45 Å, 8 Ho at 3.40–3.49 Å
   Mg: 12 Ho at 3.39–3.45 Å
B) P4/mmm, 113.6 Å³ per formula unit, relative energy 0.0 kcal/mol
   Ho: 4 Mg at 3.27 Å, 10 Ho at 3.47–4.77 Å
   Ho: 12 Ho at 3.47–3.57 Å
   Mg: 8 Ho at 3.27 Å

* * *

MgHo2J, J = Ga, In and Tl, space group Fm-3m (No. 225) (±0.05 eV/atom)

| compound | a (Å) | volume per formula unit (Å³) | formation energy from the elements (eV/atom) |
| --- | --- | --- | --- |
| MgHo2Ga | 7.192 | 93.0 | -0.398 |
| MgHo2In | 7.408 | 101.6 | -0.397 |
| MgHo2Tl | 7.443 | 103.1 | -0.325 |

* * *

Crystal structures (±5 kJ/mol per atom)

### Mg2Ho
Space group P6/mmm (No. 191), 3 atoms in the conventional cell
Cell: a = 5.163 Å, c = 3.323 Å
Ho ×1; neighbours 2 Ho at 3.32 Å, 12 Mg at 3.41 Å
Mg ×2; neighbours 5 Mg at 2.98–3.32 Å, 6 Ho at 3.41 Å
Volume 76.7 Å³ per formula unit, formation energy -23 kJ/mol

### Mg3Ho
Space group Fm-3m (No. 225), 16 atoms in the conventional cell
Cell: a = 7.256 Å
Ho ×4; neighbours 14 Mg at 3.14–3.63 Å
Mg ×8; neighbours 4 Mg at 3.14 Å, 4 Ho at 3.14 Å
Mg ×4; neighbours 8 Mg at 3.14 Å, 6 Ho at 3.63 Å
Volume 95.5 Å³ per formula unit, formation energy -31 kJ/mol

### MgHo4Ni
Space group F-43m (No. 216), 96 atoms in the conventional cell
Cell: a = 13.460 Å
Ho ×16; neighbours 3 Ni at 2.76 Å, 3 Mg at 3.45 Å, 9 Ho at 3.46–3.66 Å
Ho ×24; neighbours 2 Ni at 2.77 Å, 2 Mg at 3.48 Å, 10 Ho at 3.57–3.63 Å
Ho ×24; neighbours 2 Mg at 3.25 Å, 2 Ni at 3.46 Å, 10 Ho at 3.46–3.58 Å
Mg ×16; neighbours 3 Mg at 3.04 Å, 9 Ho at 3.25–3.48 Å
Ni ×16; neighbours 9 Ho at 2.76–3.46 Å
Volume 152.4 Å³ per formula unit, formation energy -121 kJ/mol

### MgHo2Ni2
Space group P4/mbm (No. 127), 10 atoms in the conventional cell
Cell: a = 7.362 Å, c = 3.632 Å
Ho ×4; neighbours 6 Ni at 2.81–2.84 Å, 4 Mg at 3.28 Å, 7 Ho at 3.54–3.86 Å
Mg ×2; neighbours 4 Ni at 2.92 Å, 8 Ho at 3.28 Å
Ni ×4; neighbours 1 Ni at 2.57 Å, 6 Ho at 2.81–2.84 Å, 2 Mg at 2.92 Å
Volume 98.4 Å³ per formula unit, formation energy -177 kJ/mol

### MgNi2HoO6
Space group Pmn2_1 (No. 31), 20 atoms in the conventional cell
Cell: a = 7.236 Å, b = 5.297 Å, c = 5.026 Å
Ho ×2; neighbours 9 O at 2.20–2.99 Å
Mg ×2; neighbours 6 O at 2.07–2.23 Å
Ni ×4; neighbours 6 O at 1.88–1.95 Å
O ×2; neighbours 2 Ni at 1.90 Å, 1 Mg at 2.09 Å, 2 Ho at 2.20–2.99 Å
O ×4; neighbours 2 Ni at 1.88 Å, 1 Ho at 2.23 Å, 1 Mg at 2.23 Å
O ×4; neighbours 2 Ni at 1.93 Å, 1 Mg at 2.13 Å, 2 Ho at 2.41–2.52 Å
O ×2; neighbours 2 Ni at 1.92 Å, 1 Mg at 2.07 Å, 1 Ho at 2.25 Å
Volume 96.3 Å³ per formula unit, formation energy -2004 kJ/mol

### Mg2Ho2O5
Space group Amm2 (No. 38), 18 atoms in the conventional cell
Cell: a = 3.489 Å, b = 4.251 Å, c = 16.758 Å
Ho ×2; neighbours 6 O at 2.16–2.44 Å
Ho ×2; neighbours 6 O at 2.12–2.57 Å
Mg ×2; neighbours 5 O at 1.94–2.16 Å
Mg ×2; neighbours 4 O at 1.96–2.13 Å
O ×2; neighbours 2 Mg at 2.16 Å, 2 Ho at 2.16 Å
O ×2; neighbours 2 Mg at 2.13 Å, 4 Ho at 2.44–2.57 Å
O ×2; neighbours 2 Mg at 2.14 Å, 2 Ho at 2.16 Å
O ×2; neighbours 2 Mg at 1.96 Å, 2 Ho at 2.28 Å
O ×2; neighbours 1 Mg at 1.94 Å, 2 Ho at 2.12 Å
Volume 124.3 Å³ per formula unit, formation energy -2893 kJ/mol

### MgHoSb2O6
Space group P1 (No. 1), 20 atoms in the conventional cell
Cell: a = 6.006 Å, b = 6.011 Å, c = 7.545 Å, α = 93.12 °, β = 91.61 °, γ = 102.65 °
Ho ×1; neighbours 8 O at 2.20–2.74 Å
Ho ×1; neighbours 6 O at 2.14–2.96 Å
Mg ×1; neighbours 5 O at 2.02–2.29 Å
Mg ×1; neighbours 5 O at 2.01–2.31 Å
Sb ×1; neighbours 5 O at 1.94–2.37 Å
Sb ×1; neighbours 6 O at 1.91–2.13 Å
Sb ×1; neighbours 3 O at 1.93–2.10 Å
Sb ×1; neighbours 4 O at 1.94–2.45 Å
O ×1; neighbours 2 Sb at 1.97–2.35 Å, 1 Ho at 2.19 Å, 1 Mg at 2.21 Å
O ×1; neighbours 2 Sb at 2.01–2.45 Å, 1 Mg at 2.05 Å, 1 Ho at 2.22 Å
O ×1; neighbours 1 Sb at 1.91 Å, 1 Ho at 2.20 Å
O ×1; neighbours 1 Sb at 1.94 Å, 1 Mg at 2.02 Å, 2 Ho at 2.31–2.96 Å
O ×1; neighbours 1 Sb at 2.01 Å, 1 Mg at 2.12 Å, 2 Ho at 2.43–2.69 Å
O ×1; neighbours 1 Mg at 2.01 Å, 1 Sb at 2.02 Å, 1 Ho at 2.17 Å
O ×1; neighbours 1 Sb at 1.93 Å, 1 Mg at 2.04 Å, 1 Ho at 2.29 Å
O ×1; neighbours 2 Sb at 2.10–2.13 Å, 1 Mg at 2.31 Å, 1 Ho at 2.36 Å
O ×1; neighbours 1 Sb at 1.94 Å, 1 Mg at 2.10 Å, 1 Ho at 2.14 Å
O ×1; neighbours 2 Sb at 2.00–2.37 Å, 1 Mg at 2.06 Å, 1 Ho at 2.53 Å
O ×1; neighbours 2 Sb at 2.02–2.08 Å, 1 Ho at 2.60 Å
O ×1; neighbours 2 Sb at 1.99–2.20 Å, 1 Mg at 2.29 Å, 1 Ho at 2.74 Å
Volume 132.6 Å³ per formula unit, formation energy -2203 kJ/mol

### MgHo4Ti2O10
Space group P1 (No. 1), 17 atoms in the conventional cell
Cell: a = 5.448 Å, b = 6.268 Å, c = 7.890 Å, α = 109.36 °, β = 91.67 °, γ = 115.71 °
Ho ×1; neighbours 6 O at 2.18–2.36 Å
Ho ×1; neighbours 6 O at 2.19–2.35 Å
Ho ×1; neighbours 6 O at 2.16–2.57 Å
Ho ×1; neighbours 6 O at 2.17–2.52 Å
Mg ×1; neighbours 5 O at 1.96–2.19 Å
Ti ×1; neighbours 6 O at 1.94–2.82 Å
Ti ×1; neighbours 6 O at 1.94–2.19 Å
O ×1; neighbours 1 Mg at 1.96 Å, 2 Ho at 2.18–2.21 Å, 1 Ti at 2.19 Å
O ×1; neighbours 1 Mg at 2.02 Å, 1 Ti at 2.08 Å, 2 Ho at 2.18–2.21 Å
O ×1; neighbours 1 Ti at 1.94 Å, 3 Ho at 2.32–2.57 Å
O ×1; neighbours 2 Ti at 1.95–2.14 Å, 2 Ho at 2.28–2.33 Å
O ×1; neighbours 1 Ti at 2.13 Å, 3 Ho at 2.17–2.36 Å
O ×1; neighbours 1 Ti at 2.10 Å, 3 Ho at 2.18–2.36 Å
O ×1; neighbours 1 Mg at 1.96 Å, 2 Ti at 2.19–2.82 Å, 2 Ho at 2.24–2.29 Å
O ×1; neighbours 1 Mg at 2.12 Å, 1 Ti at 2.14 Å, 3 Ho at 2.34–2.52 Å
O ×1; neighbours 1 Ti at 1.94 Å, 2 Ho at 2.16–2.20 Å
O ×1; neighbours 1 Ti at 2.10 Å, 1 Mg at 2.19 Å, 2 Ho at 2.20–2.25 Å
Volume 224.2 Å³ per formula unit, formation energy -5643 kJ/mol